# Relaxed crystal structure (calculated, ±0.03 eV per atom)

### Na13Ti24O54
Space group P1 (No. 1), 91 atoms in the conventional cell
Cell: a = 8.776 Å, b = 10.575 Å, c = 12.283 Å, α = 78.48 °, β = 69.16 °, γ = 89.97 °
Na: neighbours 5 to 8 O at 2.18–3.04 Å
Ti: neighbours 6 O at 1.78–2.27 Å, 0 to 1 Ti at 2.87–2.89 Å
O: neighbours 2 to 3 Ti at 1.78–2.27 Å, 0 to 4 Na at 2.18–3.04 Å
Volume 1040.8 Å³ per formula unit, formation energy -276.06 eV per formula unit

* * *

# Relaxed crystal structure (±3 kJ/mol per atom)

Li3Fe8B8O24
Space group P1 (No. 1), 43 atoms in the conventional cell
Cell: a = 5.187 Å, b = 8.871 Å, c = 11.189 Å, α = 66.76 °, β = 77.03 °, γ = 89.68 °
Li ×1 at 0.1475 0.8027 0.3994
Li ×1 at 0.6086 0.9526 0.1020
Li ×1 at 0.4274 0.0891 0.8405
Fe ×1 at 0.4042 0.4093 0.8619
Fe ×1 at 0.0970 0.1076 0.1159
Fe ×1 at 0.8446 0.5281 0.6218
Fe ×1 at 0.6548 0.9892 0.3694
Fe ×1 at 0.3395 0.0154 0.6264
Fe ×1 at 0.1442 0.4727 0.3702
Fe ×1 at 0.9112 0.8956 0.8754
Fe ×1 at 0.6030 0.5968 0.1262
B ×1 at 0.6459 0.6540 0.3650
B ×1 at 0.8899 0.2303 0.8721
B ×1 at 0.1410 0.1418 0.3722
B ×1 at 0.4109 0.7340 0.8735
B ×1 at 0.8658 0.8621 0.6136
B ×1 at 0.5940 0.2704 0.1200
B ×1 at 0.3422 0.3567 0.6221
B ×1 at 0.1102 0.7667 0.1284
O ×1 at 0.1372 0.2242 0.9016
O ×1 at 0.4589 0.4633 0.6611
O ×1 at 0.2435 0.9027 0.1203
O ×1 at 0.5291 0.7941 0.3607
O ×1 at 0.8860 0.6252 0.4014
O ×1 at 0.7864 0.3795 0.8224
O ×1 at 0.3038 0.6114 0.8537
O ×1 at 0.0391 0.0299 0.3306
O ×1 at 0.6923 0.1147 0.1695
O ×1 at 0.6373 0.9092 0.5681
O ×1 at 0.9933 0.7400 0.5907
O ×1 at 0.3912 0.2840 0.0570
O ×1 at 0.6174 0.7177 0.9352
O ×1 at 0.3600 0.0978 0.4263
O ×1 at 0.3140 0.8893 0.8282
O ×1 at 0.9654 0.9526 0.6716
O ×1 at 0.7017 0.3943 0.1379
O ×1 at 0.2154 0.6154 0.1686
O ×1 at 0.1323 0.4040 0.5623
O ×1 at 0.4268 0.2040 0.6497
O ×1 at 0.0305 0.2807 0.3622
O ×1 at 0.7472 0.0866 0.8987
O ×1 at 0.5284 0.5432 0.3300
O ×1 at 0.8662 0.7773 0.0948
Volume 459.0 Å³ per formula unit, formation energy -8963 kJ/mol